# Relaxed crystal structures (computed, from a machine-learned potential, ±0.05 eV/atom)

ErH2ClO2
Space group P2_1/m (No. 11), 12 atoms in the conventional cell
Cell: a = 6.182 Å, b = 3.566 Å, c = 6.558 Å, β = 106.00 °
Er ×2 at 0.7834 0.7500 0.6123; neighbours 6 O at 2.31–2.37 Å, 3 Cl at 2.81–3.63 Å
H ×2 at 0.6249 0.2500 0.2683; neighbours 1 O at 0.97 Å
H ×2 at 0.1399 0.2500 0.8050; neighbours 1 O at 0.97 Å
Cl ×2 at 0.7307 0.2500 0.9260; neighbours 3 Er at 2.81–3.63 Å
O ×2 at 0.6046 0.2500 0.4093; neighbours 1 H at 0.97 Å, 3 Er at 2.32–2.36 Å
O ×2 at 0.0458 0.2500 0.6603; neighbours 1 H at 0.97 Å, 3 Er at 2.31–2.37 Å
Volume 69.5 Å³ per formula unit, formation energy -2.359 eV/atom

---

Cu3Cr2O12F12
Space group P-1 (No. 2), 29 atoms in the conventional cell
Cell: a = 7.235 Å, b = 7.413 Å, c = 7.661 Å, α = 97.66 °, β = 93.78 °, γ = 117.75 °
Cr ×1 at 0.0000 0.5000 0.0000; neighbours 6 F at 1.92–1.95 Å
Cr ×1 at 0.5000 0.0000 0.5000; neighbours 6 F at 1.78–1.97 Å
Cu ×1 at 0.0000 0.0000 0.0000; neighbours 2 F at 1.84 Å, 2 O at 1.97 Å
Cu ×1 at 0.0000 0.5000 0.5000; neighbours 4 F at 1.91–1.93 Å
Cu ×1 at 0.5000 0.5000 0.0000; neighbours 2 F at 1.88 Å, 2 O at 2.01 Å
O ×2 at 0.7338 0.9143 0.1007; neighbours 1 O at 1.21 Å, 1 Cu at 1.97 Å
O ×2 at 0.6583 0.0300 0.1090; neighbours 1 O at 1.21 Å
O ×2 at 0.9110 0.8070 0.3850; neighbours 1 O at 1.21 Å
O ×2 at 0.8817 0.7950 0.5370; neighbours 1 O at 1.21 Å
O ×2 at 0.6017 0.6088 0.7793; neighbours 1 O at 1.21 Å, 1 Cu at 2.01 Å
O ×2 at 0.5323 0.4155 0.3383; neighbours 1 O at 1.21 Å
F ×2 at 0.0058 0.7644 0.0430; neighbours 1 Cu at 1.84 Å, 1 Cr at 1.92 Å
F ×2 at 0.0220 0.4896 0.2490; neighbours 1 Cr at 1.92 Å, 1 Cu at 1.93 Å
F ×2 at 0.6991 0.4034 0.0030; neighbours 1 Cu at 1.88 Å, 1 Cr at 1.95 Å
F ×2 at 0.5466 0.8103 0.3723; neighbours 1 Cr at 1.78 Å
F ×2 at 0.6471 0.9931 0.6932; neighbours 1 Cr at 1.79 Å
F ×2 at 0.7560 0.2327 0.4481; neighbours 1 Cu at 1.91 Å, 1 Cr at 1.97 Å
Volume 356.5 Å³ per formula unit, formation energy -1.194 eV/atom

# Relaxed crystal structures (±0.05 eV per atom)

Li4Co2MnO7
Space group Cm (No. 8), 56 atoms in the conventional cell
Cell: a = 9.559 Å, b = 2.808 Å, c = 17.595 Å, β = 97.32 °
Li ×2 at 0.2177 0.5000 0.9238; neighbours 6 O at 1.96–2.49 Å
Li ×2 at 0.1498 0.0000 0.7734; neighbours 6 O at 1.93–2.34 Å
Li ×2 at 0.0959 0.5000 0.6261; neighbours 5 O at 2.02–2.03 Å
Li ×2 at 0.4984 0.5000 0.4997; neighbours 6 O at 2.01–2.22 Å
Li ×2 at 0.4234 0.0000 0.3597; neighbours 6 O at 1.94–2.15 Å
Li ×2 at 0.3496 0.5000 0.2224; neighbours 6 O at 2.04–2.13 Å
Li ×2 at 0.2772 0.0000 0.0906; neighbours 5 O at 1.99–2.11 Å
Li ×2 at 0.2925 0.0000 0.5617; neighbours 6 O at 1.99–2.20 Å
Mn ×2 at 0.4952 0.5000 0.0080; neighbours 6 O at 1.93–2.22 Å, 2 Mn at 2.81 Å
Mn ×2 at 0.4356 0.0000 0.8547; neighbours 6 O at 1.81–2.07 Å, 2 Mn at 2.81 Å
Co ×2 at 0.3711 0.5000 0.6925; neighbours 5 O at 1.75–2.10 Å
Co ×2 at 0.2112 0.5000 0.4280; neighbours 6 O at 1.77–1.98 Å
Co ×2 at 0.1361 0.0000 0.2883; neighbours 6 O at 1.89–1.92 Å
Co ×2 at 0.0582 0.5000 0.1517; neighbours 6 O at 1.89–1.98 Å
O ×2 at 0.1214 0.5000 0.0486; neighbours 2 Mn at 1.93 Å, 1 Co at 1.98 Å, 3 Li at 2.11–2.49 Å
O ×2 at 0.0646 0.0000 0.8924; neighbours 3 Mn at 1.93–2.22 Å, 3 Li at 2.05–2.34 Å
O ×2 at 0.4937 0.0000 0.7605; neighbours 1 Mn at 1.81 Å, 2 Li at 2.04 Å, 2 Co at 2.10 Å
O ×2 at 0.4428 0.5000 0.6059; neighbours 1 Co at 1.75 Å, 5 Li at 2.01–2.09 Å
O ×2 at 0.3389 0.0000 0.4545; neighbours 2 Co at 1.88 Å, 4 Li at 1.94–2.15 Å
O ×2 at 0.2637 0.5000 0.3229; neighbours 3 Co at 1.91–1.98 Å, 3 Li at 2.04–2.11 Å
O ×2 at 0.1864 0.0000 0.1862; neighbours 3 Co at 1.91 Å, 3 Li at 1.99–2.13 Å
O ×2 at 0.3072 0.5000 0.8294; neighbours 2 Mn at 1.88 Å, 3 Li at 1.96–2.20 Å
O ×2 at 0.2297 0.0000 0.6779; neighbours 4 Li at 1.93–2.20 Å, 2 Co at 1.94 Å
O ×2 at 0.1490 0.5000 0.5187; neighbours 1 Co at 1.77 Å, 5 Li at 2.01–2.04 Å
O ×2 at 0.0839 0.0000 0.3883; neighbours 3 Co at 1.89–1.93 Å, 3 Li at 2.09–2.22 Å
O ×2 at 0.0078 0.5000 0.2522; neighbours 3 Co at 1.89–1.92 Å, 3 Li at 2.08–2.15 Å
O ×2 at 0.4268 0.5000 0.1189; neighbours 2 Co at 1.92 Å, 3 Li at 2.02–2.05 Å, 1 Mn at 2.13 Å
O ×2 at 0.3725 0.0000 0.9632; neighbours 3 Mn at 1.93–2.07 Å, 2 Li at 2.09 Å
Volume 117.1 Å³ per formula unit, formation energy -25.86 eV per formula unit

Ho2Al3Si2
Space group C2/m (No. 12), 14 atoms in the conventional cell
Cell: a = 10.064 Å, b = 4.015 Å, c = 6.530 Å, β = 100.79 °
Ho ×4 at 0.3807 0.0000 0.6773; neighbours 5 Si at 2.85–2.98 Å, 7 Al at 2.99–3.48 Å, 6 Ho at 3.63–4.44 Å
Al ×4 at 0.1948 0.5000 0.8653; neighbours 2 Si at 2.59 Å, 2 Al at 2.76 Å, 5 Ho at 3.15–3.48 Å
Al ×2 at 0.5000 0.5000 0.0000; neighbours 2 Si at 2.69 Å, 4 Ho at 2.99 Å
Si ×4 at 0.4065 0.5000 0.3607; neighbours 1 Si at 2.36 Å, 3 Al at 2.59–2.69 Å, 5 Ho at 2.85–2.98 Å
Volume 129.6 Å³ per formula unit, formation energy -4.12 eV per formula unit

Pr2USe4
Space group I-42d (No. 122), 28 atoms in the conventional cell
Cell: a = 8.811 Å, c = 8.783 Å
Pr ×8 at 0.6250 0.7500 0.1250; neighbours 8 Se at 2.97–3.13 Å
U ×4 at 0.5000 0.0000 0.7500; neighbours 8 Se at 2.97–3.11 Å
Se ×16 at 0.9251 0.6748 0.9522; neighbours 2 U at 2.97–3.11 Å, 4 Pr at 2.97–3.13 Å
Volume 170.5 Å³ per formula unit, formation energy -14.04 eV per formula unit

BaSmEuWO6
Space group Pnn2 (No. 34), 20 atoms in the conventional cell
Cell: a = 5.847 Å, b = 5.861 Å, c = 8.548 Å
Ba ×2 at 0.5000 0.5000 0.2478; neighbours 12 O at 2.73–3.27 Å
Sm ×2 at 0.5000 0.0000 0.9993; neighbours 6 O at 2.26–2.31 Å
Eu ×2 at 0.0000 0.0000 0.2529; neighbours 8 O at 2.60–2.93 Å
W ×2 at 0.5000 0.0000 0.4994; neighbours 6 O at 1.93–2.01 Å
O ×2 at 0.5000 0.0000 0.2663; neighbours 1 W at 1.99 Å, 1 Sm at 2.28 Å, 2 Eu at 2.93 Å, 2 Ba at 2.93 Å
O ×2 at 0.0000 0.5000 0.2347; neighbours 1 W at 2.01 Å, 1 Sm at 2.26 Å, 2 Ba at 2.93 Å, 2 Eu at 2.93 Å
O ×4 at 0.8267 0.2205 0.0091; neighbours 1 W at 1.93 Å, 1 Sm at 2.31 Å, 1 Eu at 2.65 Å, 2 Ba at 2.77–3.24 Å
O ×4 at 0.2881 0.3215 0.9908; neighbours 1 W at 1.98 Å, 1 Sm at 2.26 Å, 1 Eu at 2.60 Å, 2 Ba at 2.73–3.27 Å
Volume 146.5 Å³ per formula unit, formation energy -30.46 eV per formula unit